## Crystal structures (calculated, machine-learned potential, ±0.03 eV per atom)

### Sb6S2O15
Space group Ccc2 (No. 37), 92 atoms in the conventional cell
Cell: a = 12.006 Å, b = 18.741 Å, c = 5.830 Å
Sb ×8 at 0.4067 0.7078 0.1238; neighbours 4 O at 1.98–2.37 Å
Sb ×8 at 0.3128 0.0654 0.6075; neighbours 4 O at 2.00–2.27 Å
Sb ×8 at 0.8913 0.0667 0.4973; neighbours 4 O at 1.99–2.30 Å
S ×8 at 0.6336 0.1548 0.6594; neighbours 4 O at 1.46–1.52 Å
O ×8 at 0.5795 0.0853 0.6597; neighbours 1 S at 1.46 Å
O ×8 at 0.5543 0.2131 0.7118; neighbours 1 S at 1.48 Å, 1 Sb at 2.37 Å
O ×8 at 0.7180 0.1549 0.8531; neighbours 1 S at 1.52 Å, 1 Sb at 2.27 Å
O ×4 at 0.5000 0.5000 0.8536; neighbours 2 Sb at 1.99 Å
O ×8 at 0.7583 0.9990 0.8825; neighbours 3 Sb at 2.00–2.18 Å
O ×8 at 0.1540 0.8982 0.1728; neighbours 3 Sb at 2.06–2.14 Å
O ×8 at 0.4932 0.3350 0.8907; neighbours 3 Sb at 1.98–2.30 Å
O ×8 at 0.6926 0.1693 0.4449; neighbours 1 S at 1.46 Å
Volume 327.9 Å³ per formula unit, formation energy -34.97 eV per formula unit

### Sb2S3O12
Space group P2_1/c (No. 14), 68 atoms in the conventional cell
Cell: a = 12.961 Å, b = 4.727 Å, c = 17.596 Å, β = 126.09 °
Sb ×4 at 0.8906 0.7117 0.5630; neighbours 4 O at 2.05–2.33 Å
Sb ×4 at 0.6439 0.9065 0.7142; neighbours 4 O at 2.02–2.41 Å
S ×4 at 0.8352 0.1411 0.3906; neighbours 4 O at 1.45–1.49 Å
S ×4 at 0.8269 0.1780 0.6751; neighbours 4 O at 1.44–1.52 Å
S ×4 at 0.4435 0.4357 0.6086; neighbours 4 O at 1.45–1.51 Å
O ×4 at 0.7279 0.1416 0.2900; neighbours 1 S at 1.47 Å, 1 Sb at 2.41 Å
O ×4 at 0.7956 0.9580 0.4384; neighbours 1 S at 1.49 Å, 1 Sb at 2.12 Å
O ×4 at 0.8651 0.4266 0.4275; neighbours 1 S at 1.45 Å
O ×4 at 0.9490 0.0105 0.4034; neighbours 1 S at 1.49 Å, 1 Sb at 2.22 Å
O ×4 at 0.8597 0.0760 0.6102; neighbours 1 S at 1.51 Å, 1 Sb at 2.05 Å
O ×4 at 0.8261 0.4816 0.6719; neighbours 1 S at 1.44 Å
O ×4 at 0.4455 0.9507 0.1859; neighbours 1 S at 1.45 Å
O ×4 at 0.4825 0.3717 0.1255; neighbours 1 S at 1.51 Å, 1 Sb at 2.02 Å
O ×4 at 0.3197 0.0580 0.0180; neighbours 1 S at 1.45 Å, 1 Sb at 2.33 Å
O ×4 at 0.5379 0.9013 0.1032; neighbours 1 S at 1.50 Å, 1 Sb at 2.16 Å
O ×4 at 0.9112 0.4441 0.2679; neighbours 1 S at 1.45 Å
O ×4 at 0.6935 0.4373 0.1309; neighbours 1 S at 1.52 Å, 1 Sb at 2.05 Å
Volume 217.8 Å³ per formula unit, formation energy -25.10 eV per formula unit